# Mixtures of solids and their lowest-energy products at 0 K (computed)

MoF6 + AlF3: no products of lower energy found
PtCl2 + GaCl3: no products of lower energy found
PbSe + Sb2Se3: no products of lower energy found
3 OsTe2 + 4 Pr → 3 Os + 2 Pr2Te3   -361 ± 11 kcal/mol